Crystal structure (computed, ±0.03 eV/atom)

### MgCo4Te8O20
Space group P1 (No. 1), 33 atoms in the conventional cell
Cell: a = 6.288 Å, b = 7.146 Å, c = 10.519 Å, α = 91.80 °, β = 90.16 °, γ = 90.36 °
Mg ×1 at 0.7267 0.5385 0.7169
Co ×1 at 0.7569 0.0194 0.9341
Co ×1 at 0.2292 0.9811 0.0610
Co ×1 at 0.7422 0.5028 0.4342
Co ×1 at 0.2499 0.4792 0.5585
Te ×1 at 0.5456 0.1357 0.6599
Te ×1 at 0.9887 0.1253 0.3417
Te ×1 at 0.0846 0.3516 0.8563
Te ×1 at 0.5024 0.3524 0.1514
Te ×1 at 0.4246 0.7164 0.8823
Te ×1 at 0.9577 0.6219 0.1514
Te ×1 at 0.4596 0.8695 0.3454
Te ×1 at 0.0263 0.8629 0.6612
O ×1 at 0.7908 0.0060 0.5792
O ×1 at 0.2224 0.9928 0.4302
O ×1 at 0.0560 0.1155 0.9266
O ×1 at 0.5370 0.1170 0.0720
O ×1 at 0.7146 0.2668 0.7827
O ×1 at 0.1550 0.1815 0.2013
O ×1 at 0.2018 0.2748 0.7010
O ×1 at 0.6821 0.3018 0.2910
O ×1 at 0.5663 0.3882 0.5768
O ×1 at 0.0370 0.3493 0.4326
O ×1 at 0.7281 0.4849 0.0613
O ×1 at 0.3295 0.4229 0.9474
O ×1 at 0.9383 0.6347 0.5777
O ×1 at 0.4363 0.6539 0.4382
O ×1 at 0.2613 0.6572 0.7276
O ×1 at 0.8055 0.6901 0.2961
O ×1 at 0.8624 0.7933 0.7986
O ×1 at 0.3087 0.7933 0.1996
O ×1 at 0.4977 0.9739 0.8240
O ×1 at 0.9249 0.8455 0.0695
Volume 472.4 Å³ per formula unit, formation energy -1.182 eV/atom